## Isostructural Be13X, X = La, Ce, Pr, Nd, Sm, Eu, Gd, Tb, Dy, Ho, Er, Tm and Lu, Fm-3c (No. 226) (calculated, ±1.2 kcal/mol per atom)

compound,a (Å),X–Be distance (Å),formation energy from the elements (kcal/mol)
Be13La,10.377,3.06,-48
Be13Ce,10.245,3.01,-58
Be13Pr,10.289,3.03,-55
Be13Nd,10.270,3.02,-57
Be13Sm,10.227,3.01,-60
Be13Eu,10.216,3.01,-37
Be13Gd,10.194,3.00,-61
Be13Tb,10.175,2.99,-62
Be13Dy,10.156,2.98,-63
Be13Ho,10.141,2.98,-64
Be13Er,10.127,2.97,-63
Be13Tm,10.114,2.97,-63
Be13Lu,10.091,2.96,-62

* * *

## Relaxed crystal structures (±0.05 eV/atom)

### Be2RhPd
Space group Fm-3m (No. 225), 16 atoms in the conventional cell
Cell: a = 5.540 Å
Be ×8 at 0.2500 0.7500 0.7500; neighbours 4 Rh at 2.40 Å, 4 Pd at 2.40 Å
Pd ×4 at 0.0000 0.0000 0.0000; neighbours 8 Be at 2.40 Å, 6 Rh at 2.77 Å
Rh ×4 at 0.5000 0.0000 0.0000; neighbours 8 Be at 2.40 Å, 6 Pd at 2.77 Å
Volume 42.5 Å³ per formula unit, formation energy -0.672 eV/atom

---

### BeY2Pd
Space group P4/mmm (No. 123), 4 atoms in the conventional cell
Cell: a = 4.856 Å, c = 3.484 Å
Y ×2 at 0.5000 0.0000 0.5000; neighbours 4 Pd at 2.99 Å, 4 Be at 2.99 Å, 6 Y at 3.43–3.48 Å
Be ×1 at 0.0000 0.0000 0.0000; neighbours 8 Y at 2.99 Å
Pd ×1 at 0.5000 0.5000 0.0000; neighbours 8 Y at 2.99 Å
Volume 82.1 Å³ per formula unit, formation energy -0.411 eV/atom

---

### Be5Pt
Space group F-43m (No. 216), 24 atoms in the conventional cell
Cell: a = 5.948 Å
Be ×4 at 0.0000 0.5000 0.5000; neighbours 4 Pt at 2.58 Å
Be ×16 at 0.6255 0.6255 0.6255; neighbours 6 Be at 2.09–2.11 Å, 3 Pt at 2.47 Å
Pt ×4 at 0.2500 0.2500 0.2500; neighbours 16 Be at 2.47–2.58 Å
Volume 52.6 Å³ per formula unit, formation energy -0.462 eV/atom

---

### Be12Pt
Space group I4/mmm (No. 139), 26 atoms in the conventional cell
Cell: a = 7.220 Å, c = 4.184 Å
Be ×8 at 0.0000 0.3478 0.0000; neighbours 9 Be at 2.20–2.27 Å, 1 Pt at 2.51 Å
Be ×8 at 0.7500 0.2500 0.2500; neighbours 10 Be at 2.09–2.20 Å, 2 Pt at 2.76 Å
Be ×8 at 0.0000 0.7755 0.5000; neighbours 10 Be at 2.09–2.29 Å, 2 Pt at 2.65 Å
Pt ×2 at 0.0000 0.0000 0.0000; neighbours 20 Be at 2.51–2.76 Å
Volume 109.1 Å³ per formula unit, formation energy -0.081 eV/atom

---

### Rb2Be4Pt3
Space group Fmmm (No. 69), 36 atoms in the conventional cell
Cell: a = 5.845 Å, b = 9.996 Å, c = 13.062 Å
Rb ×8 at 0.5000 0.0000 0.8474; neighbours 8 Be at 3.34–3.51 Å, 6 Pt at 3.51–3.54 Å, 3 Rb at 3.88–3.99 Å
Be ×16 at 0.5000 0.6699 0.8879; neighbours 3 Pt at 2.22–2.24 Å, 4 Rb at 3.34–3.51 Å
Pt ×8 at 0.7500 0.2500 0.5000; neighbours 4 Be at 2.22 Å, 4 Pt at 2.90–2.92 Å, 4 Rb at 3.51 Å
Pt ×4 at 0.5000 0.0000 0.5000; neighbours 4 Be at 2.24 Å, 4 Pt at 2.90 Å, 4 Rb at 3.54 Å
Volume 190.8 Å³ per formula unit, formation energy 0.211 eV/atom

---

### Be2RhPt
Space group Fm-3m (No. 225), 16 atoms in the conventional cell
Cell: a = 5.552 Å
Be ×8 at 0.7500 0.7500 0.2500; neighbours 4 Pt at 2.40 Å, 4 Rh at 2.40 Å
Pt ×4 at 0.0000 0.0000 0.0000; neighbours 8 Be at 2.40 Å, 6 Rh at 2.78 Å
Rh ×4 at 0.5000 0.5000 0.5000; neighbours 8 Be at 2.40 Å, 6 Pt at 2.78 Å
Volume 42.8 Å³ per formula unit, formation energy -0.774 eV/atom

---

### Be2RuPt
Space group Fm-3m (No. 225), 16 atoms in the conventional cell
Cell: a = 5.569 Å
Be ×8 at 0.7500 0.7500 0.2500; neighbours 4 Pt at 2.41 Å, 4 Ru at 2.41 Å
Ru ×4 at 0.0000 0.0000 0.5000; neighbours 8 Be at 2.41 Å, 6 Pt at 2.78 Å
Pt ×4 at 0.0000 0.0000 0.0000; neighbours 8 Be at 2.41 Å, 6 Ru at 2.78 Å
Volume 43.2 Å³ per formula unit, formation energy -0.488 eV/atom

---

### BeScPt2
Space group Immm (No. 71), 8 atoms in the conventional cell
Cell: a = 3.662 Å, b = 4.394 Å, c = 7.212 Å
Sc ×2 at 0.0000 0.5000 0.5000; neighbours 8 Pt at 2.71–2.73 Å, 4 Be at 2.86 Å, 2 Sc at 3.66 Å
Be ×2 at 0.5000 0.0000 0.5000; neighbours 4 Pt at 2.42 Å, 4 Sc at 2.86 Å
Pt ×4 at 0.0000 0.0000 0.2809; neighbours 2 Be at 2.42 Å, 4 Sc at 2.71–2.73 Å, 5 Pt at 2.89–3.16 Å
Volume 58.0 Å³ per formula unit, formation energy -0.857 eV/atom

* * *

## Relaxed crystal structures (±0.05 eV per atom)

SrBeGd2O5
Space group Pna2_1 (No. 33), 36 atoms in the conventional cell
Cell: a = 9.369 Å, b = 6.420 Å, c = 7.106 Å
Sr ×4 at 0.1748 0.5828 0.9809; neighbours 9 O at 2.48–2.80 Å
Gd ×4 at 0.0226 0.0959 0.7470; neighbours 8 O at 2.28–2.85 Å
Gd ×4 at 0.6732 0.9270 0.5264; neighbours 9 O at 2.39–2.78 Å
Be ×4 at 0.8988 0.6923 0.7491; neighbours 4 O at 1.60–1.69 Å
O ×4 at 0.4905 0.0234 0.7500; neighbours 1 Be at 1.63 Å, 3 Gd at 2.42–2.51 Å, 2 Sr at 2.48 Å
O ×4 at 0.7231 0.6339 0.7493; neighbours 1 Be at 1.69 Å, 3 Gd at 2.39–2.57 Å, 2 Sr at 2.49–2.55 Å
O ×4 at 0.5706 0.3175 0.0565; neighbours 1 Be at 1.61 Å, 4 Gd at 2.31–2.78 Å, 1 Sr at 2.80 Å
O ×4 at 0.0670 0.1943 0.4439; neighbours 1 Be at 1.60 Å, 3 Gd at 2.28–2.69 Å, 2 Sr at 2.54–2.69 Å
O ×4 at 0.7786 0.1632 0.7469; neighbours 4 Gd at 2.33–2.85 Å, 2 Sr at 2.49–2.53 Å
Volume 106.9 Å³ per formula unit, formation energy -31.45 eV per formula unit

Sr2BeGdO5
Space group Pnma (No. 62), 36 atoms in the conventional cell
Cell: a = 9.476 Å, b = 7.378 Å, c = 6.416 Å
Sr ×8 at 0.3285 0.0280 0.0780; neighbours 9 O at 2.49–2.78 Å
Gd ×4 at 0.4693 0.2500 0.5798; neighbours 8 O at 2.29–2.85 Å
Be ×4 at 0.1097 0.2500 0.3097; neighbours 4 O at 1.62–1.75 Å
O ×4 at 0.2097 0.2500 0.8047; neighbours 2 Gd at 2.40–2.85 Å, 4 Sr at 2.54–2.65 Å
O ×4 at 0.2770 0.2500 0.3647; neighbours 1 Be at 1.62 Å, 1 Gd at 2.29 Å, 4 Sr at 2.51–2.66 Å
O ×8 at 0.0659 0.0642 0.1882; neighbours 1 Be at 1.63 Å, 2 Gd at 2.38–2.44 Å, 3 Sr at 2.60–2.78 Å
O ×4 at 0.0232 0.2500 0.5506; neighbours 1 Be at 1.75 Å, 1 Gd at 2.43 Å, 4 Sr at 2.49–2.60 Å
Volume 112.1 Å³ per formula unit, formation energy -27.89 eV per formula unit

BeIr2Ge
Space group Imm2 (No. 44), 8 atoms in the conventional cell
Cell: a = 2.868 Å, b = 7.422 Å, c = 4.896 Å
Be ×2 at 0.0000 0.5000 0.2493; neighbours 2 Ge at 2.36–2.54 Å, 6 Ir at 2.42–2.50 Å
Ge ×2 at 0.0000 0.5000 0.7682; neighbours 2 Be at 2.36–2.54 Å, 6 Ir at 2.42–2.51 Å, 2 Ge at 2.87 Å
Ir ×4 at 0.0000 0.2094 0.9914; neighbours 3 Ge at 2.42–2.51 Å, 3 Be at 2.42–2.50 Å, 7 Ir at 2.87–3.11 Å
Volume 52.1 Å³ per formula unit, formation energy -1.07 eV per formula unit

BeLa2Ge
Space group Imm2 (No. 44), 8 atoms in the conventional cell
Cell: a = 3.953 Å, b = 8.444 Å, c = 5.887 Å
La ×4 at 0.0000 0.3061 0.8200; neighbours 3 Be at 2.90–3.04 Å, 4 Ge at 3.25–3.38 Å, 10 La at 3.27–5.17 Å
Be ×2 at 0.5000 0.5000 0.5433; neighbours 2 Ge at 2.38 Å, 6 La at 2.90–3.04 Å
Ge ×2 at 0.0000 0.5000 0.3174; neighbours 2 Be at 2.38 Å, 8 La at 3.25–3.38 Å
Volume 98.3 Å³ per formula unit, formation energy -1.21 eV per formula unit

Be2Lu2GeO7
Space group P-42_1m (No. 113), 24 atoms in the conventional cell
Cell: a = 7.281 Å, c = 4.725 Å
Lu ×4 at 0.1577 0.3423 0.5066; neighbours 8 O at 2.20–2.54 Å
Be ×4 at 0.6360 0.8640 0.9490; neighbours 4 O at 1.55–1.67 Å
Ge ×2 at 0.0000 0.0000 0.0000; neighbours 4 O at 1.73 Å
O ×2 at 0.0000 0.5000 0.1921; neighbours 2 Be at 1.55 Å, 2 Lu at 2.20 Å
O ×4 at 0.6426 0.8574 0.2826; neighbours 1 Be at 1.58 Å, 3 Lu at 2.31–2.41 Å
O ×8 at 0.0827 0.8300 0.2216; neighbours 1 Be at 1.67 Å, 1 Ge at 1.73 Å, 2 Lu at 2.29–2.54 Å
Volume 125.2 Å³ per formula unit, formation energy -38.96 eV per formula unit
Same arrangement of atoms: Na2LiBe2F7, Sr2ZnSi2O7, Be2La2GeO7, Be2Lu2SiO7

Be3Mn4Ge3SO12
Space group P-43n (No. 218), 46 atoms in the conventional cell
Cell: a = 8.426 Å
Mn ×8 at 0.3324 0.6676 0.3324; neighbours 3 O at 2.05 Å, 1 S at 2.45 Å
Be ×6 at 0.7500 0.0000 0.5000; neighbours 4 O at 1.63 Å
Ge ×6 at 0.0000 0.7500 0.5000; neighbours 4 O at 1.74 Å
S ×2 at 0.0000 0.0000 0.0000; neighbours 4 Mn at 2.45 Å
O ×24 at 0.1348 0.4082 0.1453; neighbours 1 Be at 1.63 Å, 1 Ge at 1.74 Å, 1 Mn at 2.05 Å
Volume 299.1 Å³ per formula unit, formation energy -52.59 eV per formula unit
Same arrangement of atoms: Li4Be3As3BrO12, Be3Zn4Si3SO12, Li4Ga3Si3ClO12, Li4Ga3Si3BrO12

BeGeN2
Space group Pna2_1 (No. 33), 16 atoms in the conventional cell
Cell: a = 5.134 Å, b = 5.893 Å, c = 4.822 Å
Be ×4 at 0.5804 0.8749 0.9907; neighbours 4 N at 1.76–1.79 Å
Ge ×4 at 0.5902 0.3755 0.9902; neighbours 4 N at 1.84–1.86 Å
N ×4 at 0.5889 0.3677 0.3761; neighbours 2 Be at 1.76–1.79 Å, 2 Ge at 1.85 Å
N ×4 at 0.5738 0.8827 0.3570; neighbours 2 Be at 1.76 Å, 2 Ge at 1.84 Å
Volume 36.5 Å³ per formula unit, formation energy -3.16 eV per formula unit

Be2Tm2GeO7
Space group P-42_1m (No. 113), 24 atoms in the conventional cell
Cell: a = 7.327 Å, c = 4.734 Å
Tm ×4 at 0.1581 0.3419 0.5057; neighbours 8 O at 2.22–2.55 Å
Be ×4 at 0.6356 0.8644 0.9507; neighbours 4 O at 1.55–1.68 Å
Ge ×2 at 0.0000 0.0000 0.0000; neighbours 4 O at 1.73 Å
O ×2 at 0.0000 0.5000 0.1898; neighbours 2 Be at 1.55 Å, 2 Tm at 2.22 Å
O ×4 at 0.6422 0.8578 0.2838; neighbours 1 Be at 1.58 Å, 3 Tm at 2.32–2.42 Å
O ×8 at 0.0820 0.8293 0.2192; neighbours 1 Be at 1.68 Å, 1 Ge at 1.73 Å, 2 Tm at 2.31–2.55 Å
Volume 127.1 Å³ per formula unit, formation energy -39.10 eV per formula unit
Same arrangement of atoms: Be2Tm2SiO7, Be2La2GeO7, Be2Y2GeO7, Sr2MgSi2O7

* * *

## Mg3BeAl8O16 polymorphs (±18 kJ/mol)

1) P6_3mc, 252.5 Å³ per formula unit, energy above the lowest 61.9 kJ/mol
   Mg: 4 O at 1.90–1.95 Å
   Be: 4 O at 1.56–1.71 Å
   Al: 6 O at 1.86–2.00 Å
   O: 3 Al at 1.86–2.00 Å, 0 to 1 Mg at 1.90–1.95 Å, 0 to 1 Be at 1.56–1.71 Å

2) P6_3mc, 253.3 Å³ per formula unit, energy above the lowest 0.0 kJ/mol
   Mg: 4 to 6 O at 1.92–2.19 Å
   Be: 4 O at 1.60–1.66 Å
   Al: 4 to 6 O at 1.79–1.96 Å
   O: 2 to 4 Al at 1.79–1.96 Å, 0 to 1 Mg at 1.92–2.19 Å, 0 to 1 Be at 1.60–1.66 Å

* * *

## Relaxed crystal structures (±3 kJ/mol per atom)

Be3Al2Si6O19
Space group P6/mcc (No. 192), 60 atoms in the conventional cell
Cell: a = 9.183 Å, c = 9.177 Å
Be ×6 at 0.5000 0.0000 0.2500; neighbours 4 O at 1.65 Å
Al ×4 at 0.3333 0.6667 0.2500; neighbours 6 O at 1.90 Å
Si ×12 at 0.2722 0.8841 0.0000; neighbours 4 O at 1.59–1.62 Å
O ×12 at 0.0736 0.7633 0.0000; neighbours 2 Si at 1.59 Å
O ×24 at 0.3538 0.8545 0.1453; neighbours 1 Si at 1.62 Å, 1 Be at 1.65 Å, 1 Al at 1.90 Å
O ×2 at 0.0000 0.0000 0.2500
Volume 335.1 Å³ per formula unit, formation energy -8840 kJ/mol

Be6Al4Si12O37
Space group P622 (No. 177), 59 atoms in the conventional cell
Cell: a = 9.185 Å, c = 9.174 Å
Be ×3 at 0.5000 0.0000 0.0000; neighbours 4 O at 1.65 Å
Be ×3 at 0.5000 0.0000 0.5000; neighbours 4 O at 1.65 Å
Al ×2 at 0.3333 0.6667 0.0000; neighbours 6 O at 1.90 Å
Al ×2 at 0.3333 0.6667 0.5000; neighbours 6 O at 1.90 Å
Si ×12 at 0.2721 0.8841 0.7500; neighbours 4 O at 1.59–1.62 Å
O ×12 at 0.0736 0.7632 0.7499; neighbours 2 Si at 1.59 Å
O ×12 at 0.3537 0.8545 0.8954; neighbours 1 Si at 1.62 Å, 1 Be at 1.65 Å, 1 Al at 1.90 Å
O ×12 at 0.3537 0.8545 0.6046; neighbours 1 Si at 1.62 Å, 1 Be at 1.65 Å, 1 Al at 1.90 Å
O ×1 at 0.0000 0.0000 0.0000
Volume 670.3 Å³ per formula unit, formation energy -17913 kJ/mol